Crystal structures (computed, machine-learned potential, ±0.7 kcal/mol per atom)

### Li3Ni2Ge3O12
Space group Ia-3d (No. 230), 160 atoms in the conventional cell
Cell: a = 11.687 Å
Li ×24 at 0.8750 0.0000 0.7500; neighbours 8 O at 2.24–2.35 Å
Ni ×16 at 0.0000 0.5000 0.0000; neighbours 6 O at 1.86 Å
Ge ×24 at 0.5000 0.2500 0.1250; neighbours 4 O at 1.75 Å
O ×96 at 0.8525 0.9713 0.5519; neighbours 1 Ge at 1.75 Å, 1 Ni at 1.86 Å, 2 Li at 2.24–2.35 Å
Volume 199.5 Å³ per formula unit, formation energy -688 kcal/mol
Same arrangement of atoms: Ba3Al2Si3O12, Y3Ga3Fe2O12, Nd3Tm2Ga3O12, Ca3Cr2Ge3O12

---

### Li4Ge5O12
Space group P-1 (No. 2), 42 atoms in the conventional cell
Cell: a = 5.086 Å, b = 9.084 Å, c = 9.532 Å, α = 73.08 °, β = 78.09 °, γ = 79.00 °
Li ×2 at 0.6867 0.2324 0.4436; neighbours 6 O at 2.02–2.26 Å
Li ×2 at 0.2731 0.9057 0.0234; neighbours 6 O at 1.98–2.19 Å
Li ×2 at 0.8645 0.5920 0.5936; neighbours 6 O at 1.98–2.26 Å
Li ×2 at 0.3468 0.5771 0.1128; neighbours 6 O at 2.03–2.23 Å
Ge ×2 at 0.8820 0.4058 0.1487; neighbours 6 O at 1.82–1.97 Å, 2 Ge at 2.83–2.88 Å
Ge ×2 at 0.7337 0.9027 0.7306; neighbours 4 O at 1.73–1.78 Å
Ge ×2 at 0.5901 0.5799 0.3547; neighbours 6 O at 1.84–1.98 Å, 3 Ge at 2.78–2.88 Å
Ge ×2 at 0.8138 0.9004 0.3189; neighbours 4 O at 1.72–1.78 Å
Ge ×2 at 0.8108 0.7465 0.0646; neighbours 6 O at 1.82–1.99 Å, 2 Ge at 2.83–2.85 Å
O ×2 at 0.1012 0.9345 0.3735; neighbours 2 Ge at 1.76–1.78 Å, 1 Li at 2.26 Å
O ×2 at 0.2664 0.5678 0.4842; neighbours 2 Ge at 1.84–1.89 Å, 3 Li at 2.07–2.19 Å
O ×2 at 0.3175 0.2636 0.5686; neighbours 2 Ge at 1.72–1.94 Å, 2 Li at 1.98–2.02 Å
O ×2 at 0.4452 0.5794 0.7304; neighbours 2 Ge at 1.82–1.90 Å, 3 Li at 2.05–2.26 Å
O ×2 at 0.0532 0.4304 0.7759; neighbours 3 Ge at 1.94–1.99 Å, 2 Li at 2.09–2.18 Å
O ×2 at 0.9494 0.7394 0.6980; neighbours 2 Ge at 1.73–1.89 Å, 2 Li at 2.04–2.06 Å
O ×2 at 0.5136 0.2703 0.8114; neighbours 2 Ge at 1.82–1.86 Å, 2 Li at 2.03–2.19 Å
O ×2 at 0.2321 0.4223 0.0137; neighbours 3 Ge at 1.95–1.97 Å, 2 Li at 2.13–2.23 Å
O ×2 at 0.1490 0.7328 0.9505; neighbours 2 Ge at 1.83 Å, 2 Li at 2.06–2.13 Å
O ×2 at 0.4304 0.9360 0.6592; neighbours 2 Ge at 1.75–1.78 Å, 1 Li at 2.26 Å
O ×2 at 0.1022 0.1004 0.8664; neighbours 2 Ge at 1.73–1.86 Å, 2 Li at 1.98–2.13 Å
O ×2 at 0.3471 0.0995 0.0832; neighbours 2 Ge at 1.73–1.86 Å, 2 Li at 1.99–2.12 Å
Volume 204.1 Å³ per formula unit, formation energy -1042 kcal/mol

---

### Li3GeO4
Space group Pnma (No. 62), 32 atoms in the conventional cell
Cell: a = 10.728 Å, b = 6.286 Å, c = 5.074 Å
Li ×8 at 0.6652 0.5063 0.7787; neighbours 4 O at 1.92–1.95 Å
Li ×4 at 0.5945 0.2500 0.2662; neighbours 4 O at 1.92–2.28 Å
Ge ×4 at 0.8998 0.2500 0.7795; neighbours 4 O at 1.72–1.80 Å
O ×8 at 0.8362 0.0186 0.6577; neighbours 1 Ge at 1.72 Å, 3 Li at 1.92–1.94 Å
O ×4 at 0.9186 0.2500 0.1262; neighbours 1 Ge at 1.77 Å, 3 Li at 1.94–1.96 Å
O ×4 at 0.5671 0.2500 0.7122; neighbours 1 Ge at 1.80 Å, 3 Li at 1.95–2.28 Å
Volume 85.6 Å³ per formula unit, formation energy -357 kcal/mol

---

### Li4Ge9O20
Space group C2 (No. 5), 66 atoms in the conventional cell
Cell: a = 12.323 Å, b = 7.900 Å, c = 7.471 Å, β = 90.76 °
Li ×4 at 0.1946 0.1298 0.1233; neighbours 4 O at 1.97–2.40 Å
Li ×2 at 0.5000 0.8318 0.5000; neighbours 6 O at 1.89–2.35 Å
Li ×2 at 0.5000 0.2148 0.5000; neighbours 4 O at 2.13–2.18 Å
Ge ×4 at 0.3474 0.9967 0.7933; neighbours 6 O at 1.82–1.98 Å
Ge ×4 at 0.7635 0.8428 0.5486; neighbours 4 O at 1.72–1.76 Å
Ge ×4 at 0.0985 0.0180 0.7395; neighbours 4 O at 1.73–1.76 Å
Ge ×4 at 0.5960 0.9190 0.8307; neighbours 5 O at 1.75–2.15 Å
Ge ×2 at 0.5000 0.2675 0.0000; neighbours 4 O at 1.75 Å
O ×4 at 0.3888 0.8291 0.9567; neighbours 2 Ge at 1.75–1.87 Å, 1 Li at 1.97 Å
O ×4 at 0.3273 0.8208 0.6302; neighbours 2 Ge at 1.74–1.86 Å, 2 Li at 2.35–2.40 Å
O ×4 at 0.3023 0.1449 0.6212; neighbours 2 Ge at 1.72–1.82 Å
O ×4 at 0.5146 0.4078 0.1800; neighbours 2 Ge at 1.75 Å
O ×4 at 0.4921 0.0321 0.7174; neighbours 2 Ge at 1.77–1.90 Å, 2 Li at 2.18–2.27 Å
O ×4 at 0.4323 0.7280 0.3001; neighbours 2 Ge at 1.73–1.83 Å, 1 Li at 1.89 Å
O ×4 at 0.8875 0.9183 0.4679; neighbours 2 Ge at 1.75 Å, 1 Li at 2.13 Å
O ×4 at 0.3829 0.1398 0.0036; neighbours 3 Ge at 1.76–2.15 Å
O ×4 at 0.7939 0.9940 0.1118; neighbours 2 Ge at 1.73–1.89 Å, 1 Li at 2.06 Å
O ×4 at 0.2790 0.9703 0.2722; neighbours 2 Ge at 1.76–1.78 Å, 1 Li at 1.97 Å
Volume 363.6 Å³ per formula unit, formation energy -1570 kcal/mol